## Crystal structure (computed, ±0.7 kcal/mol per atom)

Fe21O23
Space group P1 (No. 1), 44 atoms in the conventional cell
Cell: a = 6.787 Å, b = 7.957 Å, c = 9.560 Å, α = 83.17 °, β = 73.20 °, γ = 64.83 °
Fe ×1 at 0.5660 0.2998 0.9582; neighbours 6 O at 2.05–2.22 Å
Fe ×1 at 0.1171 0.6241 0.9249; neighbours 6 O at 2.08–2.27 Å
Fe ×1 at 0.7073 0.9169 0.8730; neighbours 6 O at 1.99–2.23 Å
Fe ×1 at 0.2542 0.2162 0.8227; neighbours 6 O at 2.07–2.27 Å
Fe ×1 at 0.8321 0.5317 0.7723; neighbours 6 O at 2.04–2.22 Å
Fe ×1 at 0.3815 0.8215 0.7516; neighbours 6 O at 2.01–2.25 Å
Fe ×1 at 0.9644 0.1330 0.6956; neighbours 6 O at 1.96–2.14 Å
Fe ×1 at 0.5090 0.4341 0.6470; neighbours 6 O at 1.97–2.12 Å
Fe ×1 at 0.0934 0.7296 0.6067; neighbours 6 O at 2.04–2.19 Å
Fe ×1 at 0.6450 0.0417 0.5689; neighbours 6 O at 2.07–2.21 Å
Fe ×1 at 0.7947 0.6421 0.4769; neighbours 6 O at 2.13–2.18 Å
Fe ×1 at 0.3539 0.9613 0.4347; neighbours 6 O at 2.05–2.28 Å
Fe ×1 at 0.9200 0.2713 0.3932; neighbours 6 O at 2.01–2.18 Å
Fe ×1 at 0.4756 0.5539 0.3465; neighbours 6 O at 2.09–2.28 Å
Fe ×1 at 0.0366 0.8776 0.2992; neighbours 6 O at 1.97–2.18 Å
Fe ×1 at 0.6064 0.1793 0.2669; neighbours 6 O at 2.11–2.22 Å
Fe ×1 at 0.1764 0.4678 0.2301; neighbours 6 O at 1.99–2.25 Å
Fe ×1 at 0.7456 0.7846 0.1688; neighbours 6 O at 2.03–2.31 Å
Fe ×1 at 0.3009 0.0861 0.1254; neighbours 6 O at 1.99–2.07 Å
Fe ×1 at 0.8741 0.3813 0.0791; neighbours 6 O at 2.05–2.22 Å
Fe ×1 at 0.4367 0.6989 0.0372; neighbours 6 O at 2.06–2.22 Å
O ×1 at 0.7719 0.6535 0.9796; neighbours 6 Fe at 2.06–2.17 Å
O ×1 at 0.3704 0.9694 0.9345; neighbours 5 Fe at 1.99–2.19 Å
O ×1 at 0.9091 0.2758 0.8669; neighbours 5 Fe at 1.96–2.20 Å
O ×1 at 0.4748 0.5661 0.8381; neighbours 6 Fe at 2.01–2.22 Å
O ×1 at 0.0288 0.8777 0.7876; neighbours 5 Fe at 1.99–2.22 Å
O ×1 at 0.6166 0.1871 0.7586; neighbours 6 Fe at 2.07–2.27 Å
O ×1 at 0.1898 0.4792 0.7360; neighbours 5 Fe at 1.97–2.21 Å
O ×1 at 0.7370 0.7845 0.6711; neighbours 6 Fe at 2.05–2.23 Å
O ×1 at 0.2953 0.0633 0.6364; neighbours 5 Fe at 1.99–2.21 Å
O ×1 at 0.8456 0.3807 0.5910; neighbours 5 Fe at 2.01–2.18 Å
O ×1 at 0.4509 0.6772 0.5432; neighbours 6 Fe at 2.00–2.28 Å
O ×1 at 0.0010 0.0019 0.5010; neighbours 6 Fe at 2.14–2.20 Å
O ×1 at 0.5749 0.2954 0.4637; neighbours 5 Fe at 2.02–2.17 Å
O ×1 at 0.1257 0.6347 0.4092; neighbours 5 Fe at 2.02–2.15 Å
O ×1 at 0.7155 0.9099 0.3662; neighbours 6 Fe at 2.00–2.21 Å
O ×1 at 0.2649 0.2114 0.3099; neighbours 5 Fe at 1.99–2.14 Å
O ×1 at 0.8068 0.5346 0.2786; neighbours 6 Fe at 2.07–2.25 Å
O ×1 at 0.3680 0.8411 0.2427; neighbours 6 Fe at 2.05–2.31 Å
O ×1 at 0.9690 0.1257 0.2104; neighbours 5 Fe at 1.97–2.22 Å
O ×1 at 0.5365 0.4275 0.1418; neighbours 6 Fe at 2.05–2.23 Å
O ×1 at 0.1063 0.7208 0.1204; neighbours 5 Fe at 2.06–2.19 Å
O ×1 at 0.6259 0.0433 0.0825; neighbours 5 Fe at 2.01–2.18 Å
O ×1 at 0.2073 0.3386 0.0296; neighbours 6 Fe at 2.02–2.27 Å
Volume 447.3 Å³ per formula unit, formation energy -1446 kcal/mol